RAlGe2O7, R = La, Pr, Nd, Sm, Eu, Gd, Tb and Dy, space group P2_1/c (No. 14) (calculated, ±3 kJ/mol per atom)

compound   a (Å)  b (Å)  c (Å)   β (°)  R–O distance (Å)  energy of formation (kJ/mol)
LaAlGe2O7  7.276  6.546  12.799  117.5  2.39              -2987
PrAlGe2O7  7.207  6.517  12.711  117.5  2.35              -2974
NdAlGe2O7  7.188  6.506  12.678  117.5  2.34              -2979
SmAlGe2O7  7.157  6.489  12.622  117.6  2.31              -2977
EuAlGe2O7  7.143  6.484  12.602  117.6  2.30              -2888
GdAlGe2O7  7.127  6.476  12.574  117.6  2.29              -2979
TbAlGe2O7  7.111  6.469  12.545  117.7  2.27              -2985
DyAlGe2O7  7.110  6.464  12.522  117.9  2.26              -2991


AAlGe, A = Gd, Tb, Dy and Tm, space group Cmcm (No. 63) (±0.05 eV/atom)

{"compound": "GdAlGe", "a (Å)": "4.029", "b (Å)": "10.510", "c (Å)": "5.786", "A–Ge distance (Å)": "2.95", "formation energy (eV/atom)": "-0.725"}
{"compound": "TbAlGe", "a (Å)": "4.018", "b (Å)": "10.425", "c (Å)": "5.754", "A–Ge distance (Å)": "2.93", "formation energy (eV/atom)": "-0.737"}
{"compound": "DyAlGe", "a (Å)": "4.011", "b (Å)": "10.366", "c (Å)": "5.734", "A–Ge distance (Å)": "2.91", "formation energy (eV/atom)": "-0.734"}
{"compound": "TmAlGe", "a (Å)": "3.984", "b (Å)": "10.258", "c (Å)": "5.678", "A–Ge distance (Å)": "2.87", "formation energy (eV/atom)": "-0.709"}


Crystal structures (±0.05 eV per atom)

### BGe3
Space group P6/mmm (No. 191), 8 atoms in the conventional cell
Cell: a = 7.165 Å, c = 3.147 Å
Ge ×6; neighbours 2 B at 2.24 Å, 4 Ge at 2.54–2.77 Å
B ×2; neighbours 6 Ge at 2.24 Å
Volume 70.0 Å³ per formula unit, formation energy 2.07 eV per formula unit

### CuIrBr
Space group F-43m (No. 216), 12 atoms in the conventional cell
Cell: a = 5.995 Å
Cu ×4; neighbours 4 Br at 2.60 Å
Ir ×4; neighbours 6 Br at 3.00 Å
Br ×4; neighbours 4 Cu at 2.60 Å, 6 Ir at 3.00 Å
Volume 53.9 Å³ per formula unit, formation energy 3.78 eV per formula unit
Same arrangement of atoms: LiAgSe

### YHoRh2
Space group Fm-3m (No. 225), 16 atoms in the conventional cell
Cell: a = 6.770 Å
Y ×4; neighbours 8 Rh at 2.93 Å, 6 Ho at 3.38 Å
Ho ×4; neighbours 8 Rh at 2.93 Å, 6 Y at 3.38 Å, 12 Ho at 4.79 Å
Rh ×8; neighbours 4 Ho at 2.93 Å, 4 Y at 2.93 Å, 6 Rh at 3.38 Å
Volume 77.6 Å³ per formula unit, formation energy -3.48 eV per formula unit
Same arrangement of atoms: TmHfCo2, AcRh2Tl, ErTaRu2, LuScIr2


Crystal structures (±0.05 eV/atom)

### LiBGeO4
Space group Fmm2 (No. 42), 28 atoms in the conventional cell
Cell: a = 5.280 Å, b = 5.437 Å, c = 9.811 Å
Li ×4 at 0.0000 0.0000 0.0048; neighbours 4 O at 1.91–2.12 Å
Ge ×4 at 0.0000 0.0000 0.2703; neighbours 4 O at 1.75–1.77 Å
B ×4 at 0.5000 0.0000 0.2488; neighbours 4 O at 1.47–1.52 Å
O ×8 at 0.0000 0.2882 0.3496; neighbours 1 B at 1.52 Å, 1 Ge at 1.75 Å, 1 Li at 1.91 Å
O ×8 at 0.7295 0.0000 0.1644; neighbours 1 B at 1.47 Å, 1 Ge at 1.77 Å, 1 Li at 2.12 Å
Volume 70.4 Å³ per formula unit, formation energy -2.192 eV/atom

### Mg2Rh5B2Ge
Space group P4/mbm (No. 127), 20 atoms in the conventional cell
Cell: a = 9.294 Å, c = 2.893 Å
Mg ×4 at 0.8254 0.3254 0.0000; neighbours 1 B at 2.63 Å, 10 Rh at 2.71–2.91 Å, 2 Mg at 2.89 Å
Ge ×2 at 0.0000 0.0000 0.0000; neighbours 8 Rh at 2.54 Å
B ×4 at 0.6251 0.1251 0.0000; neighbours 6 Rh at 2.15–2.19 Å, 1 Mg at 2.63 Å
Rh ×8 at 0.0722 0.2123 0.5000; neighbours 2 B at 2.15 Å, 2 Ge at 2.54 Å, 6 Rh at 2.76–2.95 Å, 4 Mg at 2.78–2.91 Å
Rh ×2 at 0.5000 0.0000 0.5000; neighbours 4 B at 2.19 Å, 4 Mg at 2.71 Å, 6 Rh at 2.76–2.89 Å
Volume 124.9 Å³ per formula unit, formation energy -0.649 eV/atom

### Nb5BGe2
Space group I4/mcm (No. 140), 32 atoms in the conventional cell
Cell: a = 6.498 Å, c = 11.866 Å
Nb ×4 at 0.5000 0.5000 0.5000; neighbours 4 Ge at 2.53 Å, 2 B at 2.97 Å, 8 Nb at 3.06 Å
Nb ×16 at 0.1657 0.6657 0.3426; neighbours 3 Ge at 2.62–2.70 Å, 2 B at 2.66 Å, 11 Nb at 2.69–3.73 Å
Ge ×8 at 0.3663 0.8663 0.5000; neighbours 1 Ge at 2.46 Å, 8 Nb at 2.53–2.70 Å
B ×4 at 0.5000 0.5000 0.2500; neighbours 10 Nb at 2.66–2.97 Å
Volume 125.3 Å³ per formula unit, formation energy -0.378 eV/atom

### NdBGeO5
Space group P2_1/c (No. 14), 32 atoms in the conventional cell
Cell: a = 4.936 Å, b = 7.570 Å, c = 10.000 Å, β = 91.93 °
Nd ×4 at 0.4942 0.1080 0.3203; neighbours 8 O at 2.33–2.55 Å
Ge ×4 at 0.0270 0.7661 0.4244; neighbours 4 O at 1.71–1.77 Å
B ×4 at 0.0460 0.0965 0.8307; neighbours 4 O at 1.40–1.58 Å
O ×4 at 0.7642 0.1052 0.8110; neighbours 1 B at 1.40 Å, 2 Nd at 2.42–2.55 Å
O ×4 at 0.1631 0.2143 0.9365; neighbours 1 B at 1.49 Å, 1 Ge at 1.75 Å, 1 Nd at 2.44 Å
O ×4 at 0.2022 0.1592 0.7037; neighbours 1 B at 1.58 Å, 1 Ge at 1.77 Å, 2 Nd at 2.53 Å
O ×4 at 0.7237 0.0880 0.5273; neighbours 1 Ge at 1.71 Å, 2 Nd at 2.33–2.41 Å
O ×4 at 0.8312 0.0800 0.1494; neighbours 1 B at 1.48 Å, 1 Ge at 1.75 Å, 1 Nd at 2.43 Å
Volume 93.4 Å³ per formula unit, formation energy -2.896 eV/atom

### Ni6BGe2
Space group P-62m (No. 189), 9 atoms in the conventional cell
Cell: a = 6.179 Å, c = 2.919 Å
Ni ×3 at 0.7614 0.7614 0.0000; neighbours 2 B at 2.07 Å, 2 Ge at 2.41 Å, 10 Ni at 2.53–2.92 Å
Ni ×3 at 0.3830 0.3830 0.5000; neighbours 1 B at 2.37 Å, 4 Ge at 2.42 Å, 8 Ni at 2.53–2.92 Å
Ge ×2 at 0.6667 0.3333 0.0000; neighbours 9 Ni at 2.41 Å
B ×1 at 0.0000 0.0000 0.5000; neighbours 9 Ni at 2.07–2.37 Å
Volume 96.5 Å³ per formula unit, formation energy -0.344 eV/atom

### BGeO3
Space group R3 (No. 146), 15 atoms in the conventional cell
Cell: a = 4.776 Å, c = 9.500 Å
Ge ×3 at 0.0000 0.0000 0.8289; neighbours 3 O at 1.78 Å
B ×3 at 0.0000 0.0000 0.4203; neighbours 3 O at 1.37 Å
O ×9 at 0.0305 0.7295 0.4172; neighbours 1 B at 1.37 Å, 1 Ge at 1.78 Å
Volume 62.6 Å³ per formula unit, formation energy -1.850 eV/atom

### PrBGeO5
Space group P3_1 (No. 144), 72 atoms in the conventional cell
Cell: a = 11.980 Å, c = 6.762 Å
Pr ×3 at 0.5286 0.0563 0.6612; neighbours 9 O at 2.36–2.68 Å
Pr ×3 at 0.8620 0.1385 0.3307; neighbours 9 O at 2.35–2.70 Å
Pr ×3 at 0.1935 0.3898 0.6588; neighbours 9 O at 2.36–2.70 Å
Ge ×3 at 0.1938 0.3861 0.1591; neighbours 4 O at 1.71–1.77 Å
Ge ×3 at 0.5283 0.0532 0.1601; neighbours 4 O at 1.71–1.77 Å
Ge ×3 at 0.8588 0.1393 0.8322; neighbours 4 O at 1.71–1.77 Å
B ×3 at 0.0284 0.0726 0.6334; neighbours 4 O at 1.45–1.50 Å
B ×3 at 0.6954 0.2890 0.3625; neighbours 4 O at 1.45–1.50 Å
B ×3 at 0.2604 0.6219 0.9570; neighbours 4 O at 1.45–1.50 Å
O ×3 at 0.0772 0.7694 0.6474; neighbours 1 Ge at 1.72 Å, 2 Pr at 2.36–2.52 Å
O ×3 at 0.7473 0.6330 0.3419; neighbours 1 Ge at 1.71 Å, 2 Pr at 2.36–2.51 Å
O ×3 at 0.3518 0.2583 0.3211; neighbours 1 Ge at 1.72 Å, 2 Pr at 2.36–2.53 Å
O ×3 at 0.6487 0.4870 0.6674; neighbours 1 B at 1.50 Å, 1 Ge at 1.77 Å, 2 Pr at 2.67–2.70 Å
O ×3 at 0.1714 0.1547 0.6594; neighbours 1 B at 1.50 Å, 1 Ge at 1.77 Å, 2 Pr at 2.66–2.69 Å
O ×3 at 0.9921 0.0300 0.4306; neighbours 2 B at 1.45 Å, 1 Pr at 2.57 Å
O ×3 at 0.6563 0.1512 0.3212; neighbours 1 B at 1.50 Å, 1 Ge at 1.77 Å, 2 Pr at 2.54–2.68 Å
O ×3 at 0.3210 0.8370 0.6655; neighbours 1 B at 1.50 Å, 1 Ge at 1.77 Å, 2 Pr at 2.56–2.67 Å
O ×3 at 0.2276 0.9217 0.0022; neighbours 1 Ge at 1.71 Å, 2 Pr at 2.35–2.51 Å
O ×3 at 0.3265 0.6979 0.4201; neighbours 2 B at 1.45 Å, 1 Pr at 2.56 Å
O ×3 at 0.5046 0.8227 0.6503; neighbours 1 B at 1.50 Å, 1 Ge at 1.77 Å, 2 Pr at 2.67–2.70 Å
O ×3 at 0.1821 0.0111 0.3415; neighbours 1 B at 1.50 Å, 1 Ge at 1.76 Å, 2 Pr at 2.54–2.70 Å
O ×3 at 0.6614 0.2950 0.5671; neighbours 2 B at 1.45 Å, 1 Pr at 2.56 Å
O ×3 at 0.5679 0.5891 0.0030; neighbours 1 Ge at 1.71 Å, 2 Pr at 2.36–2.52 Å
O ×3 at 0.5573 0.9688 0.9825; neighbours 1 Ge at 1.71 Å, 2 Pr at 2.36–2.51 Å
Volume 93.4 Å³ per formula unit, formation energy -2.887 eV/atom

### RbB3GeO7
Space group Pna2_1 (No. 33), 48 atoms in the conventional cell
Cell: a = 9.330 Å, b = 9.362 Å, c = 6.943 Å
Rb ×4 at 0.5187 0.6728 0.7533; neighbours 11 O at 2.84–3.71 Å
Ge ×4 at 0.7563 0.5986 0.2710; neighbours 4 O at 1.72–1.75 Å
B ×4 at 0.5230 0.7743 0.3064; neighbours 4 O at 1.45–1.49 Å
B ×4 at 0.8234 0.4817 0.8962; neighbours 3 O at 1.35–1.40 Å
B ×4 at 0.8500 0.4239 0.5647; neighbours 3 O at 1.35–1.38 Å
O ×4 at 0.9407 0.3170 0.6088; neighbours 2 B at 1.35–1.47 Å, 1 Rb at 2.84 Å
O ×4 at 0.7960 0.5147 0.7035; neighbours 2 B at 1.38–1.40 Å, 2 Rb at 3.00–3.61 Å
O ×4 at 0.5823 0.8794 0.4463; neighbours 2 B at 1.35–1.49 Å, 1 Rb at 2.94 Å
O ×4 at 0.7486 0.5652 0.0229; neighbours 1 B at 1.37 Å, 1 Ge at 1.75 Å, 2 Rb at 3.02–3.71 Å
O ×4 at 0.8080 0.4360 0.3758; neighbours 1 B at 1.37 Å, 1 Ge at 1.75 Å, 2 Rb at 3.07–3.32 Å
O ×4 at 0.5829 0.6323 0.3461; neighbours 1 B at 1.47 Å, 1 Ge at 1.73 Å, 2 Rb at 2.91–3.08 Å
O ×4 at 0.8689 0.7376 0.3307; neighbours 1 B at 1.45 Å, 1 Ge at 1.72 Å, 1 Rb at 3.36 Å
Volume 151.6 Å³ per formula unit, formation energy -2.535 eV/atom